Crystal structures (calculated, ±0.05 eV per atom)

### CoCr2Se4
Space group P-1 (No. 2), 7 atoms in the conventional cell
Cell: a = 4.979 Å, b = 5.005 Å, c = 6.328 Å, α = 108.14 °, β = 109.15 °, γ = 99.03 °
Cr ×2 at 0.6344 0.3829 0.2520; neighbours 6 Se at 2.50–2.57 Å
Co ×1 at 0.0000 0.0000 0.0000; neighbours 4 Se at 2.38–2.42 Å
Se ×2 at 0.1689 0.4874 0.2978; neighbours 1 Co at 2.38 Å, 3 Cr at 2.51–2.54 Å
Se ×2 at 0.3195 0.1295 0.8078; neighbours 1 Co at 2.42 Å, 3 Cr at 2.50–2.57 Å
Volume 135.6 Å³ per formula unit, formation energy -2.68 eV per formula unit

---

### CrCo2Si
Space group Fm-3m (No. 225), 16 atoms in the conventional cell
Cell: a = 5.631 Å
Cr ×4 at 0.5000 0.5000 0.0000; neighbours 8 Co at 2.44 Å, 6 Si at 2.82 Å
Co ×8 at 0.2500 0.7500 0.7500; neighbours 4 Cr at 2.44 Å, 4 Si at 2.44 Å, 6 Co at 2.82 Å
Si ×4 at 0.5000 0.5000 0.5000; neighbours 8 Co at 2.44 Å, 6 Cr at 2.82 Å
Volume 44.6 Å³ per formula unit, formation energy -1.06 eV per formula unit
Same arrangement of atoms: EuAg2Cd, Ta2FeOs, Lu2IrPd, Ba2SrNp

* * *

Crystal structures (±0.03 eV per atom)

### Cs4Co3F10
Space group Cmce (No. 64), 68 atoms in the conventional cell
Cell: a = 6.158 Å, b = 14.409 Å, c = 13.784 Å
Cs ×8 at 0.0000 0.4565 0.1391; neighbours 10 F at 2.89–3.15 Å
Cs ×8 at 0.5000 0.2567 0.1110; neighbours 11 F at 3.03–3.58 Å
Co ×4 at 0.5000 0.5000 0.0000; neighbours 6 F at 2.03 Å
Co ×8 at 0.0000 0.1215 0.1542; neighbours 6 F at 1.95–2.11 Å
F ×8 at 0.2500 0.1152 0.2500; neighbours 2 Co at 2.03 Å, 4 Cs at 3.15–3.19 Å
F ×8 at 0.0000 0.2564 0.1486; neighbours 1 Co at 1.95 Å, 5 Cs at 2.89–3.58 Å
F ×8 at 0.5000 0.4756 0.1452; neighbours 2 Co at 2.03–2.11 Å, 4 Cs at 2.99–3.19 Å
F ×16 at 0.2152 0.1005 0.0376; neighbours 2 Co at 2.03–2.10 Å, 4 Cs at 3.03–3.19 Å
Volume 305.7 Å³ per formula unit, formation energy -45.54 eV per formula unit

---

### CsCoFeF6
Space group Imma (No. 74), 36 atoms in the conventional cell
Cell: a = 7.281 Å, b = 7.381 Å, c = 10.390 Å
Cs ×4 at 0.5000 0.2500 0.6194; neighbours 18 F at 3.06–3.74 Å
Fe ×4 at 0.0000 0.0000 0.5000; neighbours 6 F at 1.91–1.95 Å
Co ×4 at 0.2500 0.2500 0.2500; neighbours 6 F at 1.98–2.04 Å
F ×4 at 0.0000 0.2500 0.5608; neighbours 2 Fe at 1.95 Å, 3 Cs at 3.32–3.69 Å
F ×4 at 0.5000 0.7500 0.6755; neighbours 2 Co at 1.98 Å, 3 Cs at 3.06–3.74 Å
F ×16 at 0.8119 0.4510 0.3771; neighbours 1 Fe at 1.91 Å, 1 Co at 2.04 Å, 3 Cs at 3.17–3.73 Å
Volume 139.6 Å³ per formula unit, formation energy -24.09 eV per formula unit

---

### CsCoTaO2F4
Space group C2 (No. 5), 36 atoms in the conventional cell
Cell: a = 10.395 Å, b = 10.648 Å, c = 7.361 Å, β = 134.52 °
Cs ×2 at 0.5000 0.8902 0.0000; neighbours 11 F at 3.10–3.94 Å, 5 O at 3.19–3.85 Å
Cs ×2 at 0.0000 0.6442 0.5000; neighbours 9 F at 3.08–3.78 Å, 7 O at 3.71–3.86 Å
Ta ×4 at 0.7570 0.7570 0.7408; neighbours 3 O at 1.79–1.94 Å, 3 F at 1.98–2.13 Å
Co ×4 at 0.5005 0.5004 0.2484; neighbours 5 F at 1.99–2.14 Å, 1 O at 2.00 Å
O ×2 at 0.5000 0.7834 0.5000; neighbours 2 Ta at 1.93 Å, 3 Cs at 3.84 Å
O ×2 at 0.0000 0.6896 0.0000; neighbours 2 Ta at 1.94 Å, 3 Cs at 3.19–3.71 Å
O ×4 at 0.8064 0.8778 0.6280; neighbours 1 Ta at 1.79 Å, 1 Co at 2.00 Å, 3 Cs at 3.30–3.86 Å
F ×2 at 0.5000 0.5761 0.0000; neighbours 2 Co at 1.99 Å, 3 Cs at 3.34–3.78 Å
F ×2 at 0.0000 0.9339 0.5000; neighbours 2 Co at 1.99 Å, 3 Cs at 3.08–3.74 Å
F ×4 at 0.2057 0.8639 0.0049; neighbours 1 Ta at 1.98 Å, 1 Co at 2.14 Å, 2 Cs at 3.10–3.56 Å
F ×4 at 0.7118 0.6244 0.5138; neighbours 1 Ta at 1.98 Å, 1 Co at 2.09 Å, 3 Cs at 3.08–3.94 Å
F ×4 at 0.2934 0.6174 0.1088; neighbours 1 Co at 2.03 Å, 1 Ta at 2.13 Å, 2 Cs at 3.21–3.52 Å
Volume 145.2 Å³ per formula unit, formation energy -26.09 eV per formula unit

---

### CsCoWO3F3
Space group Cc (No. 9), 36 atoms in the conventional cell
Cell: a = 10.267 Å, b = 10.275 Å, c = 7.335 Å, β = 132.62 °
Cs ×4 at 0.4566 0.1300 0.6850; neighbours 7 F at 2.93–3.95 Å, 9 O at 3.08–4.02 Å
Co ×4 at 0.0100 0.0009 0.0094; neighbours 2 O at 1.98–2.02 Å, 4 F at 2.01–2.16 Å
W ×4 at 0.7249 0.2403 0.4779; neighbours 4 O at 1.76–2.22 Å, 2 F at 1.95 Å
O ×4 at 0.2038 0.1249 0.1169; neighbours 1 W at 1.82 Å, 1 Co at 2.02 Å, 3 Cs at 3.08–3.84 Å
O ×4 at 0.8309 0.1247 0.4296; neighbours 1 W at 1.80 Å, 1 Co at 1.98 Å, 3 Cs at 3.79–4.02 Å
O ×4 at 0.5029 0.1889 0.2503; neighbours 2 W at 1.76–2.22 Å, 3 Cs at 3.30–3.89 Å
F ×4 at 0.7909 0.1309 0.7494; neighbours 1 W at 1.96 Å, 1 Co at 2.16 Å, 2 Cs at 3.13–3.43 Å
F ×4 at 0.5181 0.4186 0.7681; neighbours 2 Co at 2.01 Å, 2 Cs at 3.01–3.35 Å
F ×4 at 0.2118 0.1364 0.7634; neighbours 1 W at 1.95 Å, 1 Co at 2.13 Å, 3 Cs at 2.93–3.95 Å
Volume 142.3 Å³ per formula unit, formation energy -21.49 eV per formula unit

---

### CsRb2CoF6
Space group Fm-3m (No. 225), 40 atoms in the conventional cell
Cell: a = 9.087 Å
Cs ×4 at 0.5000 0.0000 0.0000; neighbours 6 F at 2.71 Å
Rb ×8 at 0.7500 0.2500 0.2500; neighbours 12 F at 3.24 Å
Co ×4 at 0.0000 0.5000 0.5000; neighbours 6 F at 1.83 Å
F ×24 at 0.2019 0.0000 0.0000; neighbours 1 Co at 1.83 Å, 1 Cs at 2.71 Å, 4 Rb at 3.24 Å
Volume 187.6 Å³ per formula unit, formation energy -26.46 eV per formula unit
Same arrangement of atoms: Sr2CeSiO6

---

### CsCoVF6
Space group Imma (No. 74), 36 atoms in the conventional cell
Cell: a = 7.274 Å, b = 7.439 Å, c = 10.357 Å
Cs ×4 at 0.0000 0.2500 0.1224; neighbours 18 F at 3.08–3.76 Å
V ×4 at 0.5000 0.0000 0.0000; neighbours 6 F at 1.90–1.97 Å
Co ×4 at 0.7500 0.2500 0.7500; neighbours 6 F at 1.98–2.04 Å
F ×4 at 0.5000 0.2500 0.0629; neighbours 2 V at 1.97 Å, 3 Cs at 3.26–3.69 Å
F ×4 at 0.0000 0.7500 0.1745; neighbours 2 Co at 1.98 Å, 3 Cs at 3.08–3.76 Å
F ×16 at 0.3127 0.4522 0.8763; neighbours 1 V at 1.90 Å, 1 Co at 2.04 Å, 3 Cs at 3.18–3.73 Å
Volume 140.1 Å³ per formula unit, formation energy -26.41 eV per formula unit